Relaxed crystal structures (computed, ±0.05 eV per atom)

### CePmZn2
Space group Fm-3m (No. 225), 16 atoms in the conventional cell
Cell: a = 7.304 Å
Ce ×4 at 0.5000 0.0000 0.0000; neighbours 8 Zn at 3.16 Å, 6 Pm at 3.65 Å
Pm ×4 at 0.5000 0.5000 0.0000; neighbours 8 Zn at 3.16 Å, 6 Ce at 3.65 Å
Zn ×8 at 0.7500 0.2500 0.7500; neighbours 4 Pm at 3.16 Å, 4 Ce at 3.16 Å
Volume 97.4 Å³ per formula unit, formation energy -1.26 eV per formula unit
Same arrangement of atoms: LiHoSn2, DyYCu2, LiBe2Ir, SrEuHg2

### CePr3
Space group Pm-3m (No. 221), 4 atoms in the conventional cell
Cell: a = 5.110 Å
Ce ×1 at 0.5000 0.5000 0.5000; neighbours 12 Pr at 3.61 Å
Pr ×3 at 0.5000 0.0000 0.0000; neighbours 4 Ce at 3.61 Å, 8 Pr at 3.61 Å
Volume 133.5 Å³ per formula unit, formation energy 0.10 eV per formula unit
Same arrangement of atoms: Ba3Sm, Pt3Al, CoPd3, Pd3Tl

### CePr2S4
Space group I-42d (No. 122), 28 atoms in the conventional cell
Cell: a = 8.511 Å, c = 8.519 Å
Ce ×4 at 0.5000 0.0000 0.2500; neighbours 8 S at 2.88–3.03 Å
Pr ×8 at 0.2500 0.3764 0.3750; neighbours 8 S at 2.87–3.03 Å
S ×16 at 0.4244 0.8255 0.9499; neighbours 4 Pr at 2.87–3.03 Å, 2 Ce at 2.88–3.03 Å
Volume 154.3 Å³ per formula unit, formation energy -16.91 eV per formula unit
Same arrangement of atoms: SrSm2S4, CaLa2S4, CaHo2S4, SrLa2S4

### CePt5
Space group P6/mmm (No. 191), 6 atoms in the conventional cell
Cell: a = 5.343 Å, c = 4.378 Å
Ce ×1 at 0.0000 0.0000 0.0000; neighbours 18 Pt at 3.08–3.45 Å, 2 Ce at 4.38 Å
Pt ×2 at 0.3333 0.6667 0.0000; neighbours 9 Pt at 2.68–3.08 Å, 3 Ce at 3.08 Å
Pt ×3 at 0.5000 0.0000 0.5000; neighbours 8 Pt at 2.67 Å, 4 Ce at 3.45 Å
Volume 108.2 Å³ per formula unit, formation energy -4.26 eV per formula unit
Same arrangement of atoms: NdCu5, ScNi5, GdFe5, SrCu5

---

Relaxed crystal structures (±1.2 kcal/mol per atom)

### Ce7Pt3
Space group P6_3/mmc (No. 194), 20 atoms in the conventional cell
Cell: a = 9.964 Å, c = 5.866 Å
Ce ×6; neighbours 11 Ce at 3.27–3.74 Å, 4 Pt at 3.60 Å
Ce ×2; neighbours 6 Pt at 3.23 Å, 15 Ce at 3.54–5.06 Å
Ce ×6; neighbours 4 Pt at 2.94 Å, 14 Ce at 3.27–5.06 Å
Pt ×6; neighbours 2 Pt at 2.93 Å, 10 Ce at 2.94–3.60 Å
Volume 252.2 Å³ per formula unit, formation energy -119 kcal/mol

### Ce3Pt2
Space group R-3 (No. 148), 45 atoms in the conventional cell
Cell: a = 8.911 Å, c = 17.070 Å
Ce ×3; neighbours 6 Pt at 3.07 Å, 8 Ce at 3.43–3.57 Å
Ce ×6; neighbours 6 Pt at 2.93–3.14 Å, 10 Ce at 3.43–4.17 Å
Ce ×18; neighbours 5 Pt at 2.94–3.30 Å, 11 Ce at 3.57–4.20 Å
Pt ×18; neighbours 8 Ce at 2.93–3.30 Å, 1 Pt at 3.03 Å
Volume 130.4 Å³ per formula unit, formation energy -106 kcal/mol
Same arrangement of atoms: Ba3Au2, La3Ir2, Pr3Rh2, Ce3Rh2

### CePt3
Space group Pm-3m (No. 221), 4 atoms in the conventional cell
Cell: a = 4.115 Å
Ce ×1; neighbours 12 Pt at 2.91 Å, 6 Ce at 4.11 Å
Pt ×3; neighbours 8 Pt at 2.91 Å, 4 Ce at 2.91 Å
Volume 69.7 Å³ per formula unit, formation energy -88 kcal/mol
Same arrangement of atoms: NdPd3, LuRu3, TmRh3, TaOs3

### Ce7Pt3
Space group P6_3mc (No. 186), 20 atoms in the conventional cell
Cell: a = 10.147 Å, c = 6.293 Å
Ce ×2; neighbours 3 Pt at 2.96 Å, 12 Ce at 3.58–3.89 Å
Ce ×6; neighbours 4 Pt at 2.95–3.62 Å, 11 Ce at 3.66–3.87 Å
Ce ×6; neighbours 4 Pt at 2.91–3.53 Å, 11 Ce at 3.40–3.95 Å
Pt ×6; neighbours 9 Ce at 2.91–3.62 Å
Volume 280.6 Å³ per formula unit, formation energy -164 kcal/mol
Same arrangement of atoms: Ce7Ir3, Pr7Pt3, Sm7Rh3, Nd7Ni3